# Mixtures of solids and their lowest-energy products at 0 K (calculated)

TmN + Mn: no products of lower energy found
20 TiCl4 + 16 Pa ⟶ 13 Ti + 16 PaCl4 + Ti7Cl16   -1103 ± 18 kcal/mol
3 MnF4 + 4 Lu ⟶ 3 Mn + 4 LuF3   -814 ± 9 kcal/mol
Er2Se3 + CaSe: no products of lower energy found
Al2Se3 + 2 Y ⟶ 2 Al + Y2Se3   -132 ± 6 kcal/mol
3 TlCl + Ti ⟶ 3 Tl + TiCl3   -27 ± 3 kcal/mol
TbBr3 + Au: no products of lower energy found
PbTe + CdTe: no products of lower energy found

Cr2Se3 + 3 Be = 2 Cr + 3 BeSe   −2.70 ± 0.3 eV
3 Np2S5 + 5 U = 3 Np2S3 + U2S3 + 3 US   −18.28 ± 2 eV
ThF4 + Re: no products of lower energy found

Sc2Se3 + Tb2Se3: no products of lower energy found
2 PI3 + 3 Pb = 2 P + 3 PbI2   -478 ± 20 kJ/mol
H2S + Na2S = 2 NaHS   -54 ± 19 kJ/mol

Eu2O3 + Na2O = 2 NaEuO2   -77 ± 13 kJ/mol
ScBr3 + SmBr3: no products of lower energy found
ThF4 + CeF3: no products of lower energy found
3 La2O3 + Re2O7 = 2 La3ReO8   -435 ± 40 kJ/mol

3 AlBr3 + LaBr3 ⟶ LaAl3Br12   -12 ± 11 kJ/mol
RuS2 + MnS: no products of lower energy found
ZnF2 + V ⟶ Zn + VF2   -79 ± 8 kJ/mol
CaSe + U: no products of lower energy found
Na2Te + Al: no products of lower energy found
2 CuO + W ⟶ 2 Cu + WO2   -283 ± 10 kJ/mol

SbBr3 + Sm ⟶ Sb + SmBr3   -5.98 ± 0.1 eV
SbF3 + Ga ⟶ Sb + GaF3   -2.09 ± 0.1 eV
CrI3 + CeI3: no products of lower energy found
LuF3 + La ⟶ Lu + LaF3   -0.43 ± 0.1 eV